Relaxed crystal structures (computed, from a machine-learned potential, ±5 kJ/mol per atom)

Al2FeP2O16
Space group P-1 (No. 2), 42 atoms in the conventional cell
Cell: a = 5.999 Å, b = 8.982 Å, c = 10.289 Å, α = 89.32 °, β = 76.75 °, γ = 87.65 °
Al ×2 at 0.8459 0.7567 0.3040; neighbours 5 O at 1.79–1.88 Å
Al ×1 at 0.5000 0.0000 0.5000; neighbours 6 O at 1.87–1.96 Å
Al ×1 at 0.0000 0.5000 0.5000; neighbours 6 O at 1.80–2.06 Å
Fe ×1 at 0.0000 0.0000 0.0000; neighbours 6 O at 1.94–2.22 Å
Fe ×1 at 0.0000 0.0000 0.5000; neighbours 6 O at 1.99–2.04 Å
P ×2 at 0.8261 0.0794 0.2474; neighbours 4 O at 1.50–1.62 Å
P ×2 at 0.6743 0.2696 0.6467; neighbours 4 O at 1.51–1.55 Å
O ×2 at 0.8725 0.9153 0.1812; neighbours 1 P at 1.62 Å, 1 Al at 1.88 Å, 1 Fe at 2.00 Å
O ×2 at 0.0109 0.1052 0.3231; neighbours 1 P at 1.52 Å, 1 Fe at 2.03 Å
O ×2 at 0.5877 0.0925 0.3331; neighbours 1 P at 1.50 Å, 1 Al at 1.87 Å
O ×2 at 0.8651 0.1667 0.1141; neighbours 1 P at 1.55 Å, 1 Fe at 1.94 Å
O ×2 at 0.7005 0.1198 0.5694; neighbours 1 P at 1.55 Å, 1 Al at 1.91 Å, 1 Fe at 2.04 Å
O ×2 at 0.5716 0.7099 0.2765; neighbours 1 P at 1.51 Å, 1 Al at 1.80 Å
O ×2 at 0.8384 0.2578 0.7403; neighbours 1 P at 1.53 Å, 1 Al at 1.84 Å
O ×2 at 0.7437 0.3959 0.5466; neighbours 1 P at 1.53 Å, 1 Al at 1.80 Å
O ×2 at 0.9067 0.5616 0.3473; neighbours 2 Al at 1.85 Å
O ×2 at 0.7730 0.8677 0.4520; neighbours 2 Al at 1.79–1.96 Å, 1 Fe at 1.99 Å
O ×2 at 0.6819 0.7990 0.9418; neighbours 2 O at 1.23–1.31 Å
O ×2 at 0.6890 0.9439 0.9316; neighbours 1 O at 1.31 Å, 1 Fe at 2.22 Å
O ×2 at 0.7515 0.5050 0.0704; neighbours 1 O at 1.21 Å
O ×2 at 0.7971 0.6662 0.6085; neighbours 1 Al at 2.06 Å
O ×2 at 0.7880 0.4491 0.9612; neighbours 1 O at 1.21 Å
O ×2 at 0.5689 0.7382 0.8735; neighbours 1 O at 1.23 Å
Volume 269.6 Å³ per formula unit, formation energy -3177 kJ/mol

SmNi3Ga2
Space group P-62m (No. 189), 18 atoms in the conventional cell
Cell: a = 8.785 Å, c = 4.069 Å
Sm ×2 at 0.6667 0.3333 0.5000; neighbours 9 Ni at 3.02–3.13 Å, 9 Ga at 3.22–3.26 Å, 2 Sm at 4.07 Å
Sm ×1 at 0.0000 0.0000 0.0000; neighbours 12 Ni at 2.84–3.27 Å, 6 Ga at 3.15 Å, 2 Sm at 4.07 Å
Ga ×3 at 0.2741 0.2741 0.5000; neighbours 6 Ni at 2.42–2.49 Å, 2 Ga at 2.98 Å, 4 Sm at 3.15–3.22 Å
Ga ×3 at 0.5224 0.5224 0.0000; neighbours 6 Ni at 2.36–2.61 Å, 2 Ga at 2.98 Å, 4 Sm at 3.26 Å
Ni ×6 at 0.7986 0.1719 0.0000; neighbours 4 Ga at 2.36–2.44 Å, 4 Ni at 2.55–3.07 Å, 3 Sm at 2.84–3.02 Å
Ni ×3 at 0.7086 0.7086 0.5000; neighbours 4 Ga at 2.49–2.61 Å, 4 Ni at 2.55 Å, 4 Sm at 3.13–3.27 Å
Volume 90.7 Å³ per formula unit, formation energy -343 kJ/mol
Same arrangement of atoms: HoNi3Ga2, LuNi3Ga2, LaNi3In2, ErNi3Ga2

K3NaMgCr2O8
Space group P1 (No. 1), 15 atoms in the conventional cell
Cell: a = 5.301 Å, b = 5.811 Å, c = 7.643 Å, α = 108.75 °, β = 91.98 °, γ = 96.68 °
K ×1 at 0.3414 0.0666 0.1309; neighbours 9 O at 2.70–3.48 Å
K ×1 at 0.8348 0.2320 0.4727; neighbours 9 O at 2.61–3.41 Å
K ×1 at 0.2376 0.7841 0.5348; neighbours 8 O at 2.63–3.54 Å
Na ×1 at 0.8424 0.8607 0.8389; neighbours 5 O at 2.45–2.55 Å
Mg ×1 at 0.0204 0.4926 0.0033; neighbours 6 O at 2.04–2.17 Å
Cr ×1 at 0.3736 0.3774 0.7462; neighbours 4 O at 1.67–1.76 Å
Cr ×1 at 0.6748 0.6370 0.2593; neighbours 4 O at 1.68–1.74 Å
O ×1 at 0.1752 0.1919 0.8409; neighbours 1 Cr at 1.76 Å, 1 Mg at 2.07 Å, 1 Na at 2.45 Å, 3 K at 2.70–3.38 Å
O ×1 at 0.2243 0.6408 0.8285; neighbours 1 Cr at 1.75 Å, 1 Mg at 2.08 Å, 1 Na at 2.51 Å, 3 K at 2.63–3.41 Å
O ×1 at 0.3282 0.2589 0.5159; neighbours 1 Cr at 1.67 Å, 5 K at 2.61–3.10 Å
O ×1 at 0.8015 0.3644 0.1756; neighbours 1 Cr at 1.73 Å, 1 Mg at 2.04 Å, 3 K at 2.63–3.48 Å
O ×1 at 0.8614 0.8115 0.1526; neighbours 1 Cr at 1.74 Å, 1 Mg at 2.13 Å, 1 Na at 2.50 Å, 4 K at 2.83–3.54 Å
O ×1 at 0.7376 0.7550 0.4913; neighbours 1 Cr at 1.69 Å, 1 Na at 2.55 Å, 4 K at 2.64–3.10 Å
O ×1 at 0.3636 0.5999 0.1902; neighbours 1 Cr at 1.68 Å, 1 Mg at 2.17 Å, 3 K at 2.65–2.97 Å
O ×1 at 0.6832 0.4272 0.8186; neighbours 1 Cr at 1.68 Å, 1 Mg at 2.16 Å, 1 Na at 2.52 Å, 1 K at 2.71 Å
Volume 220.8 Å³ per formula unit, formation energy -3044 kJ/mol

Rh17Ge22
Space group I-42d (No. 122), 156 atoms in the conventional cell
Cell: a = 5.574 Å, c = 78.353 Å
Ge ×16 at 0.8448 0.2985 0.5129; neighbours 5 Rh at 2.39–2.75 Å, 1 Ge at 2.84 Å
Ge ×16 at 0.3503 0.2860 0.5325; neighbours 5 Rh at 2.37–2.93 Å
Ge ×16 at 0.8092 0.1629 0.5578; neighbours 5 Rh at 2.41–2.64 Å, 1 Ge at 2.80 Å
Ge ×16 at 0.2313 0.3532 0.5785; neighbours 5 Rh at 2.38–3.18 Å
Ge ×16 at 0.6715 0.1809 0.6026; neighbours 5 Rh at 2.43–2.57 Å, 1 Ge at 2.78 Å
Ge ×8 at 0.1457 0.2500 0.6250; neighbours 4 Rh at 2.40–2.45 Å
Rh ×8 at 0.5000 0.5000 0.5574; neighbours 6 Ge at 2.38–2.55 Å, 4 Rh at 3.01–3.14 Å
Rh ×8 at 0.5000 0.5000 0.6199; neighbours 6 Ge at 2.43–2.57 Å, 4 Rh at 2.90–3.11 Å
Rh ×8 at 0.5000 0.5000 0.6742; neighbours 6 Ge at 2.41–2.52 Å, 4 Rh at 2.91–3.14 Å
Rh ×8 at 0.5000 0.5000 0.7373; neighbours 6 Ge at 2.37–2.54 Å, 4 Rh at 2.96–3.16 Å
Rh ×8 at 0.0000 0.0000 0.2929; neighbours 8 Ge at 2.43–3.18 Å, 4 Rh at 2.92–3.01 Å
Rh ×8 at 0.0000 0.0000 0.3524; neighbours 6 Ge at 2.40–2.55 Å, 4 Rh at 3.06–3.11 Å
Rh ×8 at 0.0000 0.0000 0.4137; neighbours 6 Ge at 2.43–2.64 Å, 4 Rh at 2.91–3.06 Å
Rh ×8 at 0.0000 0.0000 0.4683; neighbours 6 Ge at 2.39–2.52 Å, 4 Rh at 2.92–3.16 Å
Rh ×4 at 0.5000 0.5000 0.5000; neighbours 8 Ge at 2.44–2.93 Å, 4 Rh at 2.96 Å
Volume 608.7 Å³ per formula unit, formation energy -1912 kJ/mol

NaBi5O8
Space group Pc (No. 7), 56 atoms in the conventional cell
Cell: a = 7.399 Å, b = 15.440 Å, c = 10.689 Å, β = 122.95 °
Na ×2 at 0.1173 0.4981 0.1595; neighbours 4 O at 2.20–2.91 Å
Na ×2 at 0.6666 0.9517 0.3667; neighbours 5 O at 2.39–2.51 Å
Bi ×2 at 0.4363 0.4320 0.0206; neighbours 4 O at 2.09–2.70 Å
Bi ×2 at 0.4074 0.1875 0.1193; neighbours 5 O at 2.09–2.50 Å
Bi ×2 at 0.8475 0.2203 0.0835; neighbours 5 O at 2.07–2.57 Å
Bi ×2 at 0.3207 0.7456 0.2763; neighbours 5 O at 2.12–2.54 Å
Bi ×2 at 0.9984 0.9595 0.2509; neighbours 3 O at 2.03–2.12 Å
Bi ×2 at 0.7863 0.7138 0.2620; neighbours 5 O at 2.12–2.74 Å
Bi ×2 at 0.2191 0.3580 0.4505; neighbours 5 O at 2.07–2.89 Å
Bi ×2 at 0.6399 0.3522 0.3856; neighbours 5 O at 2.08–2.88 Å
Bi ×2 at 0.4906 0.1397 0.4775; neighbours 5 O at 2.14–2.44 Å
Bi ×2 at 0.9375 0.1468 0.4371; neighbours 5 O at 2.08–2.76 Å
O ×2 at 0.6720 0.9578 0.1449; neighbours 2 Bi at 2.03–2.16 Å, 1 Na at 2.40 Å
O ×2 at 0.4624 0.7644 0.1242; neighbours 4 Bi at 2.16–2.57 Å
O ×2 at 0.5312 0.6022 0.0328; neighbours 4 Bi at 2.07–2.74 Å
O ×2 at 0.0051 0.9706 0.0554; neighbours 2 Bi at 2.11–2.12 Å, 1 Na at 2.51 Å
O ×2 at 0.2051 0.6316 0.1409; neighbours 2 Bi at 2.10–2.14 Å, 1 Na at 2.20 Å
O ×2 at 0.7931 0.7941 0.0858; neighbours 4 Bi at 2.14–2.88 Å
O ×2 at 0.3930 0.2622 0.3073; neighbours 4 Bi at 2.08–2.89 Å
O ×2 at 0.4218 0.4339 0.2102; neighbours 2 Bi at 2.09–2.10 Å, 1 Na at 2.24 Å
O ×2 at 0.6193 0.1043 0.3222; neighbours 3 Bi at 2.08–2.38 Å, 1 Na at 2.39 Å
O ×2 at 0.6813 0.2665 0.2204; neighbours 4 Bi at 2.09–2.76 Å
O ×2 at 0.1497 0.4949 0.4003; neighbours 2 Bi at 2.11–2.17 Å, 2 Na at 2.45–2.91 Å
O ×2 at 0.9953 0.0952 0.2724; neighbours 3 Bi at 2.11–2.57 Å
O ×2 at 0.2633 0.6884 0.4405; neighbours 3 Bi at 2.15–2.50 Å
O ×2 at 0.6302 0.6874 0.4022; neighbours 3 Bi at 2.12–2.37 Å
O ×2 at 0.5626 0.8488 0.4886; neighbours 3 Bi at 2.07–2.54 Å, 1 Na at 2.43 Å
O ×2 at 0.8839 0.8236 0.4040; neighbours 2 Bi at 2.12–2.18 Å, 1 Na at 2.44 Å
Volume 256.2 Å³ per formula unit, formation energy -1614 kJ/mol

Ba2HoRuO6
Space group Fm-3m (No. 225), 40 atoms in the conventional cell
Cell: a = 8.302 Å
Ba ×8 at 0.7500 0.2500 0.2500; neighbours 12 O at 2.94 Å
Ho ×4 at 0.0000 0.5000 0.5000; neighbours 6 O at 2.20 Å
Ru ×4 at 0.5000 0.5000 0.5000; neighbours 6 O at 1.95 Å
O ×24 at 0.0000 0.0000 0.2651; neighbours 1 Ru at 1.95 Å, 1 Ho at 2.20 Å, 4 Ba at 2.94 Å
Volume 143.0 Å³ per formula unit, formation energy -2645 kJ/mol
Same arrangement of atoms: K2CuLaCl6, K2AgYF6, K2InBiF6, K2AgGaCl6

SmPt
Space group Pnma (No. 62), 8 atoms in the conventional cell
Cell: a = 7.175 Å, b = 4.454 Å, c = 5.644 Å
Sm ×4 at 0.1818 0.2500 0.1399; neighbours 7 Pt at 2.92–3.07 Å, 10 Sm at 3.73–4.45 Å
Pt ×4 at 0.0430 0.2500 0.6530; neighbours 2 Pt at 2.88 Å, 7 Sm at 2.92–3.07 Å
Volume 45.1 Å³ per formula unit, formation energy -223 kJ/mol

Nb3Cr
Space group Pm-3m (No. 221), 4 atoms in the conventional cell
Cell: a = 4.101 Å
Nb ×3 at 0.5000 0.0000 0.0000; neighbours 4 Cr at 2.90 Å, 8 Nb at 2.90 Å
Cr ×1 at 0.5000 0.5000 0.5000; neighbours 12 Nb at 2.90 Å
Volume 69.0 Å³ per formula unit, formation energy 150 kJ/mol
Same arrangement of atoms: Cu3Cd, Ni3In, Ac3Ce, YbCe3

Relaxed crystal structures (±0.05 eV/atom)

### Y3GaO6
Space group Cmc2_1 (No. 36), 40 atoms in the conventional cell
Cell: a = 8.811 Å, b = 11.055 Å, c = 5.383 Å
Y ×8 at 0.6932 0.8947 0.5330
Y ×4 at 0.0000 0.8975 0.0785
Ga ×4 at 0.0000 0.6936 0.4998
O ×8 at 0.8395 0.9833 0.8051
O ×4 at 0.0000 0.2852 0.3371
O ×8 at 0.8423 0.2359 0.8214
O ×4 at 0.0000 0.4602 0.8565
Volume 131.1 Å³ per formula unit, formation energy -3.586 eV/atom

### VTc
Space group Pm-3m (No. 221), 2 atoms in the conventional cell
Cell: a = 3.012 Å
V ×1 at 0.0000 0.0000 0.0000
Tc ×1 at 0.5000 0.5000 0.5000
Volume 27.3 Å³ per formula unit, formation energy -0.413 eV/atom